Relaxed crystal structures (calculated, from a machine-learned potential, ±0.03 eV/atom)

### Na2LiMnCPO7
Space group P1 (No. 1), 26 atoms in the conventional cell
Cell: a = 5.053 Å, b = 6.667 Å, c = 8.796 Å, α = 95.72 °, β = 90.89 °, γ = 90.19 °
Na ×1; neighbours 7 O at 2.26–2.95 Å
Na ×1; neighbours 7 O at 2.43–2.89 Å
Na ×1; neighbours 7 O at 2.28–2.83 Å
Na ×1; neighbours 7 O at 2.27–2.89 Å
Li ×1; neighbours 4 O at 1.96–2.12 Å
Li ×1; neighbours 4 O at 1.90–2.38 Å
Mn ×1; neighbours 6 O at 2.12–2.32 Å
Mn ×1; neighbours 5 O at 2.05–2.15 Å
P ×1; neighbours 4 O at 1.53–1.55 Å
P ×1; neighbours 4 O at 1.53 Å
C ×1; neighbours 3 O at 1.28 Å
C ×1; neighbours 3 O at 1.28 Å
O ×1; neighbours 1 C at 1.28 Å, 1 Li at 2.00 Å, 3 Na at 2.37–2.73 Å
O ×1; neighbours 1 C at 1.28 Å, 1 Li at 1.90 Å, 1 Na at 2.43 Å
O ×1; neighbours 1 C at 1.29 Å, 1 Mn at 2.11 Å, 2 Na at 2.52–2.63 Å
O ×1; neighbours 1 P at 1.53 Å, 1 Mn at 2.12 Å, 3 Na at 2.48–2.95 Å
O ×1; neighbours 1 P at 1.54 Å, 1 Li at 1.98 Å, 1 Mn at 2.15 Å, 1 Na at 2.27 Å
O ×1; neighbours 1 P at 1.55 Å, 1 Li at 1.96 Å, 1 Mn at 2.14 Å, 1 Na at 2.56 Å
O ×1; neighbours 1 P at 1.54 Å, 1 Li at 2.12 Å, 1 Mn at 2.14 Å, 1 Na at 2.48 Å
O ×1; neighbours 1 P at 1.53 Å, 1 Mn at 2.15 Å, 2 Na at 2.28 Å
O ×1; neighbours 1 P at 1.54 Å, 1 Mn at 2.05 Å, 2 Na at 2.37–2.41 Å
O ×1; neighbours 1 P at 1.54 Å, 1 Li at 2.04 Å, 1 Mn at 2.15 Å, 2 Na at 2.44–2.83 Å
O ×1; neighbours 1 P at 1.53 Å, 1 Mn at 2.12 Å, 1 Li at 2.38 Å, 2 Na at 2.43–2.89 Å
O ×1; neighbours 1 C at 1.29 Å, 1 Mn at 2.29 Å, 3 Na at 2.39–2.42 Å
O ×1; neighbours 1 C at 1.28 Å, 3 Na at 2.26–2.53 Å, 1 Mn at 2.32 Å
O ×1; neighbours 1 C at 1.29 Å, 1 Li at 1.91 Å, 2 Na at 2.27–2.34 Å
Volume 147.4 Å³ per formula unit, formation energy -2.301 eV/atom

### Na5LiMn2C2P2O14
Space group P1 (No. 1), 52 atoms in the conventional cell
Cell: a = 6.683 Å, b = 8.812 Å, c = 10.167 Å, α = 89.57 °, β = 89.75 °, γ = 86.75 °
Na ×1; neighbours 6 O at 2.31–2.75 Å
Na ×1; neighbours 6 O at 2.26–2.61 Å
Na ×1; neighbours 7 O at 2.36–2.60 Å
Na ×1; neighbours 7 O at 2.27–2.98 Å
Na ×1; neighbours 7 O at 2.30–2.91 Å
Na ×1; neighbours 7 O at 2.31–2.87 Å
Na ×1; neighbours 7 O at 2.30–2.73 Å
Na ×1; neighbours 7 O at 2.29–2.84 Å
Na ×1; neighbours 7 O at 2.25–2.91 Å
Na ×1; neighbours 6 O at 2.27–2.92 Å
Li ×1; neighbours 4 O at 2.01–2.14 Å
Li ×1; neighbours 4 O at 2.03–2.38 Å
Mn ×1; neighbours 6 O at 2.07–2.39 Å
Mn ×1; neighbours 6 O at 2.08–2.50 Å
Mn ×1; neighbours 6 O at 2.11–2.32 Å
Mn ×1; neighbours 6 O at 2.10–2.33 Å
P ×1; neighbours 4 O at 1.53–1.55 Å
P ×1; neighbours 4 O at 1.53–1.55 Å
P ×1; neighbours 4 O at 1.53–1.55 Å
P ×1; neighbours 4 O at 1.53 Å
C ×1; neighbours 3 O at 1.29 Å
C ×1; neighbours 3 O at 1.28–1.30 Å
C ×1; neighbours 3 O at 1.28 Å
C ×1; neighbours 3 O at 1.28 Å
O ×1; neighbours 1 C at 1.28 Å, 1 Li at 2.12 Å, 3 Na at 2.36–2.61 Å
O ×1; neighbours 1 C at 1.28 Å, 4 Na at 2.27–2.75 Å
O ×1; neighbours 1 C at 1.29 Å, 3 Na at 2.27–2.67 Å, 1 Mn at 2.39 Å
O ×1; neighbours 1 C at 1.29 Å, 1 Li at 2.03 Å, 1 Mn at 2.50 Å, 1 Na at 2.55 Å
O ×1; neighbours 1 C at 1.29 Å, 1 Mn at 2.23 Å, 1 Li at 2.38 Å, 1 Na at 2.41 Å
O ×1; neighbours 1 C at 1.30 Å, 1 Mn at 2.21 Å, 3 Na at 2.42–2.65 Å
O ×1; neighbours 1 P at 1.54 Å, 1 Mn at 2.18 Å, 3 Na at 2.54–2.60 Å
O ×1; neighbours 1 P at 1.53 Å, 1 Mn at 2.14 Å, 2 Na at 2.33–2.36 Å
O ×1; neighbours 1 P at 1.54 Å, 1 Mn at 2.14 Å, 3 Na at 2.40–2.98 Å
O ×1; neighbours 1 P at 1.54 Å, 1 Li at 2.09 Å, 1 Mn at 2.15 Å, 2 Na at 2.38–2.91 Å
O ×1; neighbours 1 P at 1.55 Å, 1 Li at 2.01 Å, 1 Mn at 2.11 Å, 1 Na at 2.50 Å
O ×1; neighbours 1 P at 1.54 Å, 1 Mn at 2.13 Å, 1 Li at 2.14 Å, 1 Na at 2.45 Å
O ×1; neighbours 1 P at 1.55 Å, 1 Mn at 2.10 Å, 2 Na at 2.38 Å
O ×1; neighbours 1 P at 1.53 Å, 1 Mn at 2.13 Å, 2 Na at 2.28–2.30 Å
O ×1; neighbours 1 P at 1.53 Å, 1 Mn at 2.15 Å, 2 Na at 2.30–2.32 Å
O ×1; neighbours 1 P at 1.54 Å, 1 Mn at 2.07 Å, 2 Na at 2.35–2.37 Å
O ×1; neighbours 1 P at 1.53 Å, 1 Mn at 2.13 Å, 2 Na at 2.29–2.31 Å
O ×1; neighbours 1 P at 1.54 Å, 1 Mn at 2.08 Å, 2 Na at 2.39 Å
O ×1; neighbours 1 P at 1.55 Å, 1 Li at 2.14 Å, 1 Mn at 2.18 Å, 2 Na at 2.43–2.87 Å
O ×1; neighbours 1 P at 1.53 Å, 1 Mn at 2.12 Å, 2 Na at 2.42–2.73 Å
O ×1; neighbours 1 P at 1.54 Å, 1 Mn at 2.14 Å, 3 Na at 2.41–2.84 Å
O ×1; neighbours 1 P at 1.54 Å, 1 Mn at 2.15 Å, 3 Na at 2.43–2.91 Å
O ×1; neighbours 1 C at 1.29 Å, 1 Mn at 2.32 Å, 3 Na at 2.39–2.45 Å
O ×1; neighbours 1 C at 1.29 Å, 1 Mn at 2.29 Å, 3 Na at 2.40–2.56 Å
O ×1; neighbours 1 C at 1.29 Å, 3 Na at 2.26–2.58 Å, 1 Mn at 2.30 Å
O ×1; neighbours 1 C at 1.29 Å, 3 Na at 2.31–2.54 Å, 1 Mn at 2.33 Å
O ×1; neighbours 1 C at 1.29 Å, 1 Li at 2.07 Å, 3 Na at 2.31–2.92 Å
O ×1; neighbours 1 C at 1.28 Å, 3 Na at 2.25–2.29 Å
Volume 298.9 Å³ per formula unit, formation energy -2.293 eV/atom

### Na2LiMnCPO7
Space group P1 (No. 1), 52 atoms in the conventional cell
Cell: a = 6.714 Å, b = 8.711 Å, c = 10.133 Å, α = 92.00 °, β = 90.12 °, γ = 90.55 °
Na ×1; neighbours 5 O at 2.18–2.58 Å
Na ×1; neighbours 7 O at 2.21–2.86 Å
Na ×1; neighbours 7 O at 2.21–2.98 Å
Na ×1; neighbours 7 O at 2.30–2.84 Å
Na ×1; neighbours 7 O at 2.30–2.86 Å
Na ×1; neighbours 7 O at 2.35–2.74 Å
Na ×1; neighbours 7 O at 2.29–2.99 Å
Na ×1; neighbours 6 O at 2.25–2.58 Å
Li ×1; neighbours 4 O at 2.01–2.23 Å
Li ×1; neighbours 4 O at 2.01–2.15 Å
Li ×1; neighbours 4 O at 1.99–2.28 Å
Li ×1; neighbours 4 O at 1.97–2.28 Å
Mn ×1; neighbours 6 O at 2.09–2.64 Å
Mn ×1; neighbours 5 O at 2.07–2.18 Å
Mn ×1; neighbours 6 O at 2.08–2.42 Å
Mn ×1; neighbours 6 O at 2.08–2.42 Å
P ×1; neighbours 4 O at 1.54 Å
P ×1; neighbours 4 O at 1.53–1.55 Å
P ×1; neighbours 4 O at 1.53 Å
P ×1; neighbours 4 O at 1.53 Å
C ×1; neighbours 3 O at 1.28 Å
C ×1; neighbours 3 O at 1.28 Å
C ×1; neighbours 3 O at 1.28 Å
C ×1; neighbours 3 O at 1.28 Å
O ×1; neighbours 1 C at 1.28 Å, 3 Na at 2.21–2.30 Å
O ×1; neighbours 1 C at 1.28 Å, 1 Li at 2.01 Å, 2 Na at 2.30 Å
O ×1; neighbours 1 C at 1.28 Å, 1 Li at 1.97 Å, 1 Mn at 2.64 Å, 2 Na at 2.79–2.86 Å
O ×1; neighbours 1 C at 1.29 Å, 1 Li at 1.99 Å, 2 Na at 2.82–2.85 Å
O ×1; neighbours 1 C at 1.30 Å, 1 Mn at 2.16 Å, 2 Na at 2.39–2.42 Å
O ×1; neighbours 1 C at 1.29 Å, 1 Mn at 2.11 Å, 2 Na at 2.33–2.35 Å
O ×1; neighbours 1 P at 1.54 Å, 1 Mn at 2.16 Å, 3 Na at 2.36–2.86 Å
O ×1; neighbours 1 P at 1.54 Å, 1 Mn at 2.14 Å, 3 Na at 2.42–2.98 Å
O ×1; neighbours 1 P at 1.54 Å, 1 Li at 2.17 Å, 1 Mn at 2.18 Å, 2 Na at 2.35–2.84 Å
O ×1; neighbours 1 P at 1.54 Å, 1 Mn at 2.18 Å, 1 Li at 2.23 Å, 2 Na at 2.36–2.77 Å
O ×1; neighbours 1 P at 1.54 Å, 1 Mn at 2.08 Å, 2 Na at 2.39 Å
O ×1; neighbours 1 P at 1.53 Å, 1 Mn at 2.13 Å, 2 Na at 2.30 Å
O ×1; neighbours 1 P at 1.55 Å, 1 Mn at 2.08 Å, 2 Na at 2.40 Å
O ×1; neighbours 1 P at 1.53 Å, 1 Mn at 2.09 Å, 2 Na at 2.34–2.37 Å
O ×1; neighbours 1 P at 1.54 Å, 1 Mn at 2.12 Å, 1 Li at 2.15 Å, 1 Na at 2.39 Å
O ×1; neighbours 1 P at 1.55 Å, 1 Li at 2.01 Å, 1 Mn at 2.09 Å, 1 Na at 2.47 Å
O ×1; neighbours 1 P at 1.53 Å, 1 Mn at 2.10 Å, 2 Na at 2.35 Å
O ×1; neighbours 1 P at 1.54 Å, 1 Mn at 2.07 Å, 2 Na at 2.39–2.45 Å
O ×1; neighbours 1 P at 1.53 Å, 1 Mn at 2.19 Å, 1 Li at 2.28 Å, 2 Na at 2.42–2.72 Å
O ×1; neighbours 1 P at 1.54 Å, 1 Li at 2.10 Å, 1 Mn at 2.17 Å, 1 Na at 2.33 Å
O ×1; neighbours 1 P at 1.53 Å, 1 Mn at 2.16 Å, 1 Li at 2.28 Å, 2 Na at 2.37–2.99 Å
O ×1; neighbours 1 P at 1.55 Å, 2 Li at 2.04–2.13 Å, 1 Mn at 2.20 Å
O ×1; neighbours 1 C at 1.29 Å, 1 Mn at 2.19 Å, 2 Na at 2.35–2.48 Å
O ×1; neighbours 1 C at 1.29 Å, 1 Mn at 2.13 Å, 2 Na at 2.25–2.29 Å
O ×1; neighbours 1 C at 1.28 Å, 1 Li at 2.07 Å, 1 Mn at 2.42 Å, 2 Na at 2.56–2.58 Å
O ×1; neighbours 1 C at 1.28 Å, 2 Na at 2.18–2.74 Å, 1 Mn at 2.42 Å
O ×1; neighbours 1 C at 1.29 Å, 2 Li at 2.03–2.10 Å, 1 Na at 2.38 Å
O ×1; neighbours 1 C at 1.28 Å, 1 Li at 1.97 Å, 2 Na at 2.29 Å
Volume 148.0 Å³ per formula unit, formation energy -2.300 eV/atom

### NaLi5Mn2C2P2O14
Space group P1 (No. 1), 52 atoms in the conventional cell
Cell: a = 6.594 Å, b = 8.668 Å, c = 9.795 Å, α = 94.12 °, β = 92.36 °, γ = 98.31 °
Na ×1; neighbours 8 O at 2.22–3.05 Å
Na ×1; neighbours 6 O at 2.22–2.48 Å
Li ×1; neighbours 3 O at 1.94–1.99 Å
Li ×1; neighbours 4 O at 2.05–2.12 Å
Li ×1; neighbours 4 O at 1.91–2.05 Å
Li ×1; neighbours 4 O at 1.97–2.06 Å
Li ×1; neighbours 4 O at 1.88–2.07 Å
Li ×1; neighbours 4 O at 1.89–2.08 Å
Li ×1; neighbours 4 O at 1.92–2.04 Å
Li ×1; neighbours 4 O at 1.97–2.09 Å
Li ×1; neighbours 4 O at 1.94–2.07 Å
Li ×1; neighbours 3 O at 1.90–1.95 Å
Mn ×1; neighbours 6 O at 2.09–2.61 Å
Mn ×1; neighbours 5 O at 2.09–2.13 Å
Mn ×1; neighbours 6 O at 2.10–2.45 Å
Mn ×1; neighbours 6 O at 2.09–2.35 Å
P ×1; neighbours 4 O at 1.52–1.56 Å
P ×1; neighbours 4 O at 1.53–1.55 Å
P ×1; neighbours 4 O at 1.52–1.55 Å
P ×1; neighbours 4 O at 1.52–1.55 Å
C ×1; neighbours 3 O at 1.28–1.29 Å
C ×1; neighbours 3 O at 1.28–1.29 Å
C ×1; neighbours 3 O at 1.27–1.29 Å
C ×1; neighbours 3 O at 1.28 Å
O ×1; neighbours 1 C at 1.29 Å, 3 Li at 1.99–2.12 Å, 1 Na at 2.99 Å
O ×1; neighbours 1 C at 1.28 Å, 1 Li at 1.98 Å, 2 Na at 2.30–2.31 Å
O ×1; neighbours 1 C at 1.28 Å, 1 Li at 1.90 Å, 1 Na at 2.44 Å, 1 Mn at 2.61 Å
O ×1; neighbours 1 C at 1.28 Å, 2 Li at 1.94–2.06 Å, 1 Na at 2.69 Å
O ×1; neighbours 1 C at 1.29 Å, 1 Li at 2.06 Å, 1 Mn at 2.16 Å
O ×1; neighbours 1 C at 1.29 Å, 1 Mn at 2.12 Å, 2 Na at 2.33–3.05 Å
O ×1; neighbours 1 P at 1.52 Å, 1 Mn at 2.09 Å, 1 Na at 2.22 Å
O ×1; neighbours 1 P at 1.56 Å, 2 Li at 1.94–2.06 Å, 1 Mn at 2.16 Å
O ×1; neighbours 1 P at 1.53 Å, 1 Li at 2.05 Å, 1 Mn at 2.09 Å, 1 Na at 2.98 Å
O ×1; neighbours 1 P at 1.54 Å, 1 Li at 2.05 Å, 1 Mn at 2.13 Å, 1 Na at 2.29 Å
O ×1; neighbours 1 P at 1.54 Å, 1 Li at 1.91 Å, 1 Mn at 2.10 Å
O ×1; neighbours 1 P at 1.54 Å, 1 Li at 1.98 Å, 1 Mn at 2.12 Å
O ×1; neighbours 1 P at 1.55 Å, 1 Li at 1.97 Å, 1 Mn at 2.14 Å, 1 Na at 2.46 Å
O ×1; neighbours 1 P at 1.54 Å, 1 Li at 1.97 Å, 1 Mn at 2.25 Å, 1 Na at 2.48 Å
O ×1; neighbours 1 P at 1.53 Å, 1 Li at 1.88 Å, 1 Mn at 2.15 Å
O ×1; neighbours 1 P at 1.55 Å, 2 Li at 1.99–2.02 Å, 1 Mn at 2.14 Å
O ×1; neighbours 1 P at 1.53 Å, 1 Li at 1.92 Å, 1 Mn at 2.16 Å
O ×1; neighbours 1 P at 1.55 Å, 2 Li at 2.01 Å, 1 Mn at 2.10 Å
O ×1; neighbours 1 P at 1.54 Å, 2 Li at 1.97–2.04 Å, 1 Mn at 2.17 Å
O ×1; neighbours 1 P at 1.52 Å, 1 Li at 1.97 Å, 1 Mn at 2.11 Å
O ×1; neighbours 1 P at 1.55 Å, 2 Li at 1.94–2.07 Å, 1 Mn at 2.16 Å
O ×1; neighbours 1 P at 1.52 Å, 1 Li at 1.96 Å, 1 Mn at 2.09 Å
O ×1; neighbours 1 C at 1.27 Å, 1 Li at 1.89 Å, 1 Mn at 2.22 Å
O ×1; neighbours 1 C at 1.29 Å, 1 Li at 2.01 Å, 1 Mn at 2.29 Å, 1 Na at 2.43 Å
O ×1; neighbours 1 C at 1.29 Å, 1 Li at 2.07 Å, 1 Na at 2.22 Å, 1 Mn at 2.45 Å
O ×1; neighbours 1 C at 1.28 Å, 1 Li at 1.94 Å, 1 Mn at 2.35 Å
O ×1; neighbours 1 C at 1.29 Å, 3 Li at 1.90–2.08 Å
O ×1; neighbours 1 C at 1.29 Å, 3 Li at 1.95–2.09 Å
Volume 275.9 Å³ per formula unit, formation energy -2.323 eV/atom

### NaLi5Mn2C2P2O14
Space group P-1 (No. 2), 52 atoms in the conventional cell
Cell: a = 6.522 Å, b = 8.509 Å, c = 9.998 Å, α = 96.05 °, β = 92.58 °, γ = 92.35 °
Na ×2; neighbours 6 O at 2.23–2.60 Å
Li ×2; neighbours 4 O at 1.87–2.22 Å
Li ×2; neighbours 4 O at 1.89–2.12 Å
Li ×2; neighbours 4 O at 1.97–2.03 Å
Li ×2; neighbours 4 O at 1.94–2.05 Å
Li ×2; neighbours 5 O at 1.97–2.40 Å
Mn ×2; neighbours 6 O at 2.12–2.36 Å
Mn ×2; neighbours 6 O at 2.09–2.42 Å
P ×2; neighbours 4 O at 1.52–1.55 Å
P ×2; neighbours 4 O at 1.51–1.55 Å
C ×2; neighbours 3 O at 1.27–1.29 Å
C ×2; neighbours 3 O at 1.28–1.30 Å
O ×2; neighbours 1 C at 1.28 Å, 2 Li at 1.96–2.03 Å, 1 Na at 2.27 Å
O ×2; neighbours 1 C at 1.29 Å, 3 Li at 1.97–2.05 Å
O ×2; neighbours 1 C at 1.27 Å, 1 Li at 1.87 Å, 1 Mn at 2.36 Å
O ×2; neighbours 1 C at 1.28 Å, 1 Li at 1.89 Å, 1 Mn at 2.42 Å
O ×2; neighbours 1 C at 1.29 Å, 1 Li at 1.97 Å, 1 Mn at 2.29 Å, 1 Na at 2.35 Å
O ×2; neighbours 1 C at 1.30 Å, 2 Li at 2.02–2.18 Å, 1 Mn at 2.19 Å
O ×2; neighbours 1 P at 1.54 Å, 2 Li at 1.94–2.22 Å, 1 Mn at 2.15 Å
O ×2; neighbours 1 P at 1.54 Å, 1 Li at 2.02 Å, 1 Mn at 2.13 Å, 1 Na at 2.45 Å
O ×2; neighbours 1 P at 1.55 Å, 2 Li at 2.01–2.11 Å, 1 Mn at 2.14 Å
O ×2; neighbours 1 P at 1.55 Å, 2 Li at 2.11–2.12 Å, 1 Mn at 2.15 Å, 1 Na at 2.60 Å
O ×2; neighbours 1 P at 1.55 Å, 1 Li at 2.03 Å, 1 Mn at 2.10 Å, 1 Na at 2.51 Å
O ×2; neighbours 1 P at 1.51 Å, 1 Mn at 2.09 Å, 1 Na at 2.23 Å
O ×2; neighbours 1 P at 1.54 Å, 2 Li at 1.98–2.40 Å, 1 Mn at 2.16 Å
O ×2; neighbours 1 P at 1.52 Å, 1 Li at 1.97 Å, 1 Mn at 2.12 Å
Volume 275.3 Å³ per formula unit, formation energy -2.329 eV/atom

### Na3Li3Mn2C2P2O14
Space group P1 (No. 1), 52 atoms in the conventional cell
Cell: a = 6.655 Å, b = 8.620 Å, c = 10.047 Å, α = 92.30 °, β = 90.17 °, γ = 90.43 °
Na ×1; neighbours 5 O at 2.21–2.44 Å
Na ×1; neighbours 7 O at 2.30–2.73 Å
Na ×1; neighbours 7 O at 2.30–2.94 Å
Na ×1; neighbours 7 O at 2.29–2.84 Å
Na ×1; neighbours 7 O at 2.35–2.78 Å
Na ×1; neighbours 7 O at 2.31–2.75 Å
Li ×1; neighbours 5 O at 1.97–2.47 Å
Li ×1; neighbours 4 O at 1.96–2.15 Å
Li ×1; neighbours 4 O at 1.98–2.13 Å
Li ×1; neighbours 5 O at 2.06–2.24 Å
Li ×1; neighbours 4 O at 1.93–2.20 Å
Li ×1; neighbours 4 O at 1.95–2.32 Å
Mn ×1; neighbours 6 O at 2.09–2.68 Å
Mn ×1; neighbours 6 O at 2.09–2.67 Å
Mn ×1; neighbours 6 O at 2.11–2.37 Å
Mn ×1; neighbours 6 O at 2.08–2.37 Å
P ×1; neighbours 4 O at 1.53 Å
P ×1; neighbours 4 O at 1.52–1.55 Å
P ×1; neighbours 4 O at 1.53 Å
P ×1; neighbours 4 O at 1.53–1.55 Å
C ×1; neighbours 3 O at 1.29 Å
C ×1; neighbours 3 O at 1.28 Å
C ×1; neighbours 3 O at 1.28 Å
C ×1; neighbours 3 O at 1.28 Å
O ×1; neighbours 1 C at 1.28 Å, 2 Li at 1.96–2.47 Å, 2 Na at 2.30–2.31 Å
O ×1; neighbours 1 C at 1.28 Å, 1 Li at 1.97 Å, 2 Na at 2.29 Å
O ×1; neighbours 1 C at 1.29 Å, 1 Li at 1.95 Å, 1 Mn at 2.68 Å, 2 Na at 2.68–2.84 Å
O ×1; neighbours 1 C at 1.28 Å, 1 Li at 1.93 Å, 1 Na at 2.63 Å, 1 Mn at 2.67 Å
O ×1; neighbours 1 C at 1.29 Å, 1 Mn at 2.14 Å, 1 Na at 2.33 Å
O ×1; neighbours 1 C at 1.29 Å, 1 Mn at 2.13 Å, 2 Na at 2.33 Å
O ×1; neighbours 1 P at 1.54 Å, 1 Mn at 2.15 Å, 3 Na at 2.44–2.73 Å
O ×1; neighbours 1 P at 1.53 Å, 1 Mn at 2.12 Å, 2 Na at 2.39–2.42 Å
O ×1; neighbours 1 P at 1.54 Å, 1 Mn at 2.14 Å, 1 Li at 2.15 Å, 2 Na at 2.33–2.94 Å
O ×1; neighbours 1 P at 1.55 Å, 2 Li at 2.03–2.20 Å, 1 Mn at 2.16 Å, 1 Na at 2.84 Å
O ×1; neighbours 1 P at 1.55 Å, 1 Li at 2.00 Å, 1 Mn at 2.11 Å, 1 Na at 2.50 Å
O ×1; neighbours 1 P at 1.54 Å, 1 Mn at 2.13 Å, 1 Li at 2.15 Å, 1 Na at 2.37 Å
O ×1; neighbours 1 P at 1.54 Å, 1 Mn at 2.08 Å, 2 Na at 2.40 Å
O ×1; neighbours 1 P at 1.53 Å, 1 Mn at 2.12 Å, 2 Na at 2.33 Å
O ×1; neighbours 1 P at 1.54 Å, 1 Li at 2.13 Å, 1 Mn at 2.14 Å, 1 Na at 2.36 Å
O ×1; neighbours 1 P at 1.55 Å, 1 Li at 1.99 Å, 1 Mn at 2.09 Å, 1 Na at 2.45 Å
O ×1; neighbours 1 P at 1.52 Å, 1 Mn at 2.12 Å, 1 Li at 2.24 Å, 1 Na at 2.35 Å
O ×1; neighbours 1 P at 1.55 Å, 1 Mn at 2.09 Å, 1 Li at 2.12 Å, 1 Na at 2.52 Å
O ×1; neighbours 1 P at 1.53 Å, 1 Mn at 2.16 Å, 1 Li at 2.20 Å, 2 Na at 2.44–2.76 Å
O ×1; neighbours 1 P at 1.54 Å, 1 Mn at 2.14 Å, 2 Li at 2.15–2.18 Å
O ×1; neighbours 1 P at 1.54 Å, 1 Mn at 2.15 Å, 1 Li at 2.32 Å, 2 Na at 2.44–2.75 Å
O ×1; neighbours 1 P at 1.54 Å, 2 Li at 1.98–2.07 Å, 1 Mn at 2.18 Å
O ×1; neighbours 1 C at 1.29 Å, 1 Mn at 2.23 Å, 2 Na at 2.37–2.39 Å
O ×1; neighbours 1 C at 1.29 Å, 1 Li at 2.07 Å, 1 Mn at 2.14 Å, 1 Na at 2.35 Å
O ×1; neighbours 1 C at 1.28 Å, 1 Li at 1.98 Å, 1 Mn at 2.37 Å, 1 Na at 2.57 Å
O ×1; neighbours 1 C at 1.28 Å, 2 Na at 2.21–2.78 Å, 1 Mn at 2.37 Å
O ×1; neighbours 1 C at 1.29 Å, 2 Li at 2.02 Å, 1 Na at 2.35 Å
O ×1; neighbours 1 C at 1.28 Å, 2 Li at 1.98–2.06 Å, 1 Na at 2.31 Å
Volume 288.0 Å³ per formula unit, formation energy -2.308 eV/atom

### Na5LiMn2C2P2O14
Space group Pc (No. 7), 52 atoms in the conventional cell
Cell: a = 8.829 Å, b = 6.670 Å, c = 10.176 Å, β = 90.33 °
Na ×2; neighbours 6 O at 2.29–2.67 Å
Na ×2; neighbours 7 O at 2.24–2.71 Å
Na ×2; neighbours 7 O at 2.25–2.94 Å
Na ×2; neighbours 7 O at 2.33–2.91 Å
Na ×2; neighbours 6 O at 2.31–2.66 Å
Li ×2; neighbours 4 O at 2.07–2.15 Å
Mn ×2; neighbours 6 O at 2.12–2.34 Å
Mn ×2; neighbours 6 O at 2.08–2.29 Å
P ×2; neighbours 4 O at 1.54 Å
P ×2; neighbours 4 O at 1.53–1.55 Å
C ×2; neighbours 3 O at 1.28 Å
C ×2; neighbours 3 O at 1.28 Å
O ×2; neighbours 1 C at 1.28 Å, 4 Na at 2.24–2.67 Å
O ×2; neighbours 1 C at 1.29 Å, 3 Na at 2.31–2.50 Å, 1 Mn at 2.34 Å
O ×2; neighbours 1 C at 1.29 Å, 1 Mn at 2.33 Å, 3 Na at 2.41–2.52 Å
O ×2; neighbours 1 P at 1.54 Å, 1 Mn at 2.14 Å, 3 Na at 2.43–2.71 Å
O ×2; neighbours 1 P at 1.54 Å, 1 Mn at 2.12 Å, 3 Na at 2.45–2.94 Å
O ×2; neighbours 1 P at 1.54 Å, 1 Mn at 2.08 Å, 2 Na at 2.37 Å
O ×2; neighbours 1 P at 1.53 Å, 1 Mn at 2.16 Å, 2 Na at 2.28 Å
O ×2; neighbours 1 P at 1.54 Å, 1 Li at 2.11 Å, 1 Mn at 2.16 Å, 1 Na at 2.38 Å
O ×2; neighbours 1 P at 1.55 Å, 1 Li at 2.07 Å, 1 Mn at 2.14 Å, 1 Na at 2.42 Å
O ×2; neighbours 1 P at 1.54 Å, 1 Li at 2.09 Å, 1 Mn at 2.16 Å, 2 Na at 2.41–2.91 Å
O ×2; neighbours 1 P at 1.53 Å, 1 Mn at 2.12 Å, 2 Na at 2.41–2.44 Å
O ×2; neighbours 1 C at 1.28 Å, 1 Mn at 2.26 Å, 2 Na at 2.33–2.45 Å
O ×2; neighbours 1 C at 1.28 Å, 2 Na at 2.29–2.44 Å, 1 Mn at 2.29 Å
O ×2; neighbours 1 C at 1.28 Å, 1 Li at 2.15 Å, 3 Na at 2.37–2.66 Å
Volume 299.6 Å³ per formula unit, formation energy -2.293 eV/atom

### Na2LiMnCPO7
Space group P1 (No. 1), 52 atoms in the conventional cell
Cell: a = 6.701 Å, b = 8.715 Å, c = 10.131 Å, α = 87.91 °, β = 89.72 °, γ = 88.47 °
Na ×1; neighbours 5 O at 2.21–2.54 Å
Na ×1; neighbours 7 O at 2.32–2.77 Å
Na ×1; neighbours 7 O at 2.31–2.95 Å
Na ×1; neighbours 7 O at 2.30–2.90 Å
Na ×1; neighbours 7 O at 2.30–2.83 Å
Na ×1; neighbours 7 O at 2.27–2.89 Å
Na ×1; neighbours 7 O at 2.26–2.91 Å
Na ×1; neighbours 7 O at 2.28–2.86 Å
Li ×1; neighbours 4 O at 2.01–2.30 Å
Li ×1; neighbours 4 O at 2.02–2.18 Å
Li ×1; neighbours 4 O at 1.94–2.34 Å
Li ×1; neighbours 4 O at 1.95–2.19 Å
Mn ×1; neighbours 5 O at 2.06–2.18 Å
Mn ×1; neighbours 6 O at 2.07–2.67 Å
Mn ×1; neighbours 6 O at 2.10–2.45 Å
Mn ×1; neighbours 6 O at 2.09–2.45 Å
P ×1; neighbours 4 O at 1.53–1.55 Å
P ×1; neighbours 4 O at 1.53–1.55 Å
P ×1; neighbours 4 O at 1.54 Å
P ×1; neighbours 4 O at 1.53 Å
C ×1; neighbours 3 O at 1.28 Å
C ×1; neighbours 3 O at 1.28 Å
C ×1; neighbours 3 O at 1.28–1.30 Å
C ×1; neighbours 3 O at 1.28 Å
O ×1; neighbours 1 C at 1.28 Å, 1 Li at 2.02 Å, 2 Na at 2.30 Å
O ×1; neighbours 1 C at 1.28 Å, 1 Li at 2.04 Å, 2 Na at 2.30 Å
O ×1; neighbours 1 C at 1.29 Å, 1 Li at 2.00 Å, 2 Na at 2.81–2.88 Å
O ×1; neighbours 1 C at 1.28 Å, 1 Li at 1.94 Å, 1 Mn at 2.67 Å, 1 Na at 2.77 Å
O ×1; neighbours 1 C at 1.29 Å, 1 Mn at 2.11 Å, 1 Na at 2.37 Å
O ×1; neighbours 1 C at 1.29 Å, 1 Mn at 2.12 Å, 2 Na at 2.30–2.36 Å
O ×1; neighbours 1 P at 1.54 Å, 1 Mn at 2.18 Å, 3 Na at 2.49–2.72 Å
O ×1; neighbours 1 P at 1.53 Å, 1 Mn at 2.15 Å, 2 Na at 2.32 Å
O ×1; neighbours 1 P at 1.54 Å, 1 Mn at 2.15 Å, 1 Li at 2.30 Å, 2 Na at 2.37–2.95 Å
O ×1; neighbours 1 P at 1.55 Å, 2 Li at 2.06–2.12 Å, 1 Mn at 2.19 Å, 1 Na at 2.90 Å
O ×1; neighbours 1 P at 1.55 Å, 1 Li at 2.03 Å, 1 Mn at 2.11 Å, 1 Na at 2.52 Å
O ×1; neighbours 1 P at 1.54 Å, 1 Mn at 2.12 Å, 1 Li at 2.18 Å, 1 Na at 2.41 Å
O ×1; neighbours 1 P at 1.54 Å, 1 Mn at 2.09 Å, 2 Na at 2.39–2.43 Å
O ×1; neighbours 1 P at 1.53 Å, 1 Mn at 2.09 Å, 2 Na at 2.34 Å
O ×1; neighbours 1 P at 1.54 Å, 1 Mn at 2.13 Å, 2 Na at 2.29–2.33 Å
O ×1; neighbours 1 P at 1.54 Å, 1 Mn at 2.06 Å, 2 Na at 2.36–2.41 Å
O ×1; neighbours 1 P at 1.53 Å, 1 Mn at 2.10 Å, 2 Na at 2.33–2.37 Å
O ×1; neighbours 1 P at 1.54 Å, 1 Mn at 2.07 Å, 2 Na at 2.39–2.41 Å
O ×1; neighbours 1 P at 1.54 Å, 1 Li at 2.08 Å, 1 Mn at 2.17 Å, 2 Na at 2.37–2.83 Å
O ×1; neighbours 1 P at 1.54 Å, 1 Mn at 2.15 Å, 1 Li at 2.34 Å, 2 Na at 2.37–2.89 Å
O ×1; neighbours 1 P at 1.54 Å, 1 Li at 2.16 Å, 1 Mn at 2.17 Å, 2 Na at 2.36–2.91 Å
O ×1; neighbours 1 P at 1.54 Å, 1 Mn at 2.18 Å, 1 Li at 2.19 Å, 2 Na at 2.40–2.86 Å
O ×1; neighbours 1 C at 1.30 Å, 1 Mn at 2.23 Å, 3 Na at 2.41–2.48 Å
O ×1; neighbours 1 C at 1.28 Å, 1 Mn at 2.14 Å, 2 Na at 2.26–2.28 Å
O ×1; neighbours 1 C at 1.28 Å, 1 Li at 2.01 Å, 1 Mn at 2.45 Å, 2 Na at 2.64–2.69 Å
O ×1; neighbours 1 C at 1.29 Å, 3 Na at 2.21–2.81 Å, 1 Mn at 2.45 Å
O ×1; neighbours 1 C at 1.28 Å, 1 Li at 1.95 Å, 2 Na at 2.27–2.30 Å
O ×1; neighbours 1 C at 1.28 Å, 1 Li at 1.95 Å, 2 Na at 2.29 Å
Volume 147.8 Å³ per formula unit, formation energy -2.301 eV/atom